Relaxed crystal structures (computed, ±3 kJ/mol per atom)

### SrZr4As6O24
Space group R-3 (No. 148), 105 atoms in the conventional cell
Cell: a = 8.931 Å, c = 23.922 Å
Sr ×3 at 0.3333 0.6667 0.1667; neighbours 6 O at 2.58 Å
Zr ×6 at 0.6667 0.3333 0.1894; neighbours 6 O at 2.04–2.10 Å
Zr ×6 at 0.3333 0.6667 0.0198; neighbours 6 O at 2.01–2.14 Å
As ×18 at 0.9541 0.6136 0.0856; neighbours 4 O at 1.66–1.68 Å
O ×18 at 0.8830 0.4686 0.1372; neighbours 1 As at 1.67 Å, 1 Zr at 2.10 Å
O ×18 at 0.1910 0.0006 0.3082; neighbours 1 As at 1.67 Å, 1 Zr at 2.01 Å
O ×18 at 0.7413 0.5530 0.2350; neighbours 1 As at 1.66 Å, 1 Zr at 2.04 Å
O ×18 at 0.3182 0.4846 0.0807; neighbours 1 As at 1.68 Å, 1 Zr at 2.14 Å, 1 Sr at 2.58 Å
Volume 550.9 Å³ per formula unit, formation energy -8228 kJ/mol

---

### TaAsO4
Space group P2_1/c (No. 14), 24 atoms in the conventional cell
Cell: a = 4.884 Å, b = 11.682 Å, c = 7.393 Å, β = 131.28 °
Ta ×4 at 0.8868 0.2446 0.1463; neighbours 6 O at 1.84–2.14 Å
As ×4 at 0.4567 0.0224 0.2885; neighbours 3 O at 1.75–1.90 Å
O ×4 at 0.6622 0.4125 0.0843; neighbours 2 As at 1.86–1.90 Å, 1 Ta at 2.14 Å
O ×4 at 0.0429 0.0959 0.1234; neighbours 1 As at 1.75 Å, 1 Ta at 1.95 Å
O ×4 at 0.6521 0.8036 0.1240; neighbours 2 Ta at 1.84–2.07 Å
O ×4 at 0.1857 0.6990 0.1398; neighbours 2 Ta at 1.91–2.01 Å
Volume 79.2 Å³ per formula unit, formation energy -1350 kJ/mol

---

### TaAsO5
Space group P2_12_12_1 (No. 19), 28 atoms in the conventional cell
Cell: a = 6.227 Å, b = 7.652 Å, c = 7.969 Å
Ta ×4 at 0.2704 0.2302 0.5126; neighbours 6 O at 1.84–2.17 Å
As ×4 at 0.4922 0.6373 0.3487; neighbours 4 O at 1.60–1.79 Å
O ×4 at 0.0235 0.3676 0.4160; neighbours 2 Ta at 1.84–2.01 Å
O ×4 at 0.5066 0.4193 0.4294; neighbours 1 As at 1.79 Å, 2 Ta at 2.05–2.17 Å
O ×4 at 0.4954 0.7829 0.4928; neighbours 1 As at 1.60 Å
O ×4 at 0.7033 0.6287 0.2126; neighbours 1 As at 1.71 Å, 1 Ta at 1.96 Å
O ×4 at 0.2752 0.6361 0.2192; neighbours 1 As at 1.70 Å, 1 Ta at 1.96 Å
Volume 94.9 Å³ per formula unit, formation energy -1359 kJ/mol